Reaction energies between solids at 0 K (calculated, from a machine-learned potential)

2 Zn3N2 + 3 HfSe2 -> 6 ZnSe + Hf3N4   -210 ± 15 kcal/mol
2 Na2Se + HfCl4 -> 4 NaCl + HfSe2   -86 ± 8 kcal/mol
Ga2O3 + 2 LaN -> 2 GaN + La2O3   -99 ± 7 kcal/mol
2 Nd2O3 + 3 ZrF4 -> 4 NdF3 + 3 ZrO2   -174 ± 10 kcal/mol
4 GaCl3 + 3 HfBr4 -> 4 GaBr3 + 3 HfCl4   -69 ± 5 kcal/mol
SrCl2 + CdSe -> SrSe + CdCl2   31 ± 3 kcal/mol